Polymorphs of CePdSb2 (computed, from a machine-learned potential, ±7 meV/atom)

1) P4/nmm, 95.5 Å³ per formula unit, relative energy 0 meV/atom; a = 4.408 Å, c = 9.835 Å; origin choice 2
   Ce (0.250, 0.250, 0.747): 9 Sb at 3.24–3.96 Å, 4 Pd at 3.28 Å, 4 Ce at 4.41 Å
   Sb (0.750, 0.250, 0.000): 4 Sb at 3.12 Å, 4 Ce at 3.33 Å
   Sb (0.250, 0.250, 0.344): 4 Pd at 2.69 Å, 5 Ce at 3.24–3.96 Å
   Pd (0.750, 0.250, 0.500): 4 Sb at 2.69 Å, 4 Pd at 3.12 Å, 4 Ce at 3.28 Å

2) P2/m, 103.1 Å³ per formula unit, relative energy 257 meV/atom; a = 4.460 Å, b = 4.084 Å, c = 11.513 Å, β = 100.5 °
   Ce (0.832, 0.000, 0.268): 4 Pd at 3.09–3.45 Å, 7 Sb at 3.17–3.40 Å, 4 Ce at 4.08–4.46 Å
   Sb (0.755, 0.500, 0.850): 1 Pd at 2.61 Å, 2 Sb at 3.03 Å, 4 Ce at 3.21–3.40 Å
   Sb (0.500, 0.000, 0.000): 4 Sb at 3.03 Å, 2 Ce at 3.17 Å
   Sb (0.000, 0.500, 0.500): 4 Pd at 2.62 Å, 4 Ce at 3.33 Å
   Pd (0.557, 0.500, 0.622): 3 Sb at 2.61 Å, 1 Pd at 2.76 Å, 4 Ce at 3.09–3.45 Å